Relaxed crystal structure (computed, ±0.7 kcal/mol per atom)

### KSr3La8Mn12O36
Space group P222 (No. 16), 60 atoms in the conventional cell
Cell: a = 5.414 Å, b = 7.773 Å, c = 16.239 Å
K ×1 at 0.0000 0.0000 0.0000
Sr ×2 at 0.0000 0.5000 0.6658
Sr ×1 at 0.5000 0.0000 0.5000
La ×2 at 0.0000 0.0000 0.6654
La ×2 at 0.5000 0.0000 0.1637
La ×1 at 0.5000 0.5000 0.5000
La ×1 at 0.0000 0.5000 0.0000
La ×2 at 0.5000 0.5000 0.1674
Mn ×4 at 0.0014 0.7507 0.8332
Mn ×4 at 0.5009 0.2501 0.3339
Mn ×2 at 0.0000 0.2503 0.5000
Mn ×2 at 0.5000 0.7515 0.0000
O ×4 at 0.2179 0.2420 0.7393
O ×2 at 0.0000 0.5000 0.8313
O ×4 at 0.7161 0.7448 0.5724
O ×4 at 0.7106 0.2445 0.7622
O ×2 at 0.5000 0.0000 0.6685
O ×2 at 0.5000 0.5000 0.6688
O ×4 at 0.2175 0.2462 0.4052
O ×1 at 0.0000 0.5000 0.5000
O ×1 at 0.0000 0.0000 0.5000
O ×4 at 0.2278 0.2670 0.0765
O ×2 at 0.0000 0.0000 0.1713
O ×4 at 0.7158 0.7429 0.9037
O ×1 at 0.5000 0.0000 0.0000
O ×1 at 0.5000 0.5000 0.0000
Volume 683.5 Å³ per formula unit, formation energy −3896 kcal/mol

---

Relaxed crystal structures (±0.05 eV per atom)

### KLaMnWO6
Space group F-43m (No. 216), 40 atoms in the conventional cell
Cell: a = 7.982 Å
K ×4 at 0.2500 0.2500 0.7500
La ×4 at 0.7500 0.2500 0.7500
Mn ×4 at 0.5000 0.5000 0.0000
W ×4 at 0.5000 0.0000 0.0000
O ×24 at 0.2615 0.5000 0.5000
Volume 127.2 Å³ per formula unit, formation energy -26.18 eV per formula unit

### KLaMnWO6
Space group P2_1 (No. 4), 20 atoms in the conventional cell
Cell: a = 5.644 Å, b = 5.622 Å, c = 8.111 Å, β = 90.49 °
K ×2 at 0.7424 0.7603 0.5000
La ×2 at 0.7486 0.7950 0.9992
Mn ×2 at 0.2430 0.7738 0.7442
W ×2 at 0.2574 0.7694 0.2544
O ×2 at 0.0344 0.0216 0.1968
O ×2 at 0.0045 0.0520 0.8043
O ×2 at 0.4901 0.4824 0.7448
O ×2 at 0.4575 0.5021 0.2571
O ×2 at 0.3197 0.7545 0.0050
O ×2 at 0.2067 0.7723 0.4765
Volume 128.7 Å³ per formula unit, formation energy -27.25 eV per formula unit

### KLaMo2O8
Space group C2/c (No. 15), 48 atoms in the conventional cell
Cell: a = 10.861 Å, b = 10.482 Å, c = 8.061 Å, β = 131.75 °
K ×4 at 0.0000 0.1895 0.7500
La ×4 at 0.5000 0.2724 0.7500
Mo ×8 at 0.1890 0.4958 0.7398
O ×8 at 0.1864 0.4121 0.9229
O ×8 at 0.2396 0.1537 0.6318
O ×8 at 0.9725 0.6036 0.5263
O ×8 at 0.3671 0.4368 0.8005
Volume 171.2 Å³ per formula unit, formation energy -30.62 eV per formula unit

### KLa2N7
Space group Pmn2_1 (No. 31), 40 atoms in the conventional cell
Cell: a = 11.575 Å, b = 9.138 Å, c = 7.771 Å
K ×2 at 0.0000 0.9742 0.2002
K ×2 at 0.0000 0.7145 0.8152
La ×4 at 0.1999 0.0611 0.7798
La ×4 at 0.1941 0.4325 0.1729
N ×4 at 0.2323 0.2421 0.5370
N ×4 at 0.2068 0.8052 0.6656
N ×4 at 0.1291 0.7309 0.3281
N ×4 at 0.2870 0.3351 0.8609
N ×4 at 0.1906 0.1564 0.1716
N ×4 at 0.2460 0.3726 0.4709
N ×4 at 0.2988 0.1315 0.5091
Volume 205.5 Å³ per formula unit, formation energy 0.03 eV per formula unit